Relaxed crystal structures (computed, ±5 kJ/mol per atom)

### LiZnCr3S6O24
Space group P1 (No. 1), 70 atoms in the conventional cell
Cell: a = 8.646 Å, b = 8.904 Å, c = 13.182 Å, α = 95.57 °, β = 100.08 °, γ = 104.33 °
Li: neighbours 4 to 5 O at 1.95–2.21 Å
Zn: neighbours 4 O at 1.93–2.05 Å
Cr: neighbours 5 to 7 O at 1.75–2.44 Å
S: neighbours 3 O at 1.43–2.01 Å
O: neighbours 0 to 2 O at 1.21–1.48 Å, 0 to 2 Cr at 1.75–2.44 Å, 0 to 1 S at 1.43–2.01 Å, 0 to 1 Zn at 1.93–2.05 Å, 0 to 2 Li at 1.95–2.21 Å
Volume 478.8 Å³ per formula unit, formation energy -3694 kJ/mol

### SmBrO
Space group P4/nmm (No. 129), 6 atoms in the conventional cell, origin choice 2
Cell: a = 3.917 Å, c = 7.933 Å
Sm ×2 at 0.7500 0.7500 0.8519
Br ×2 at 0.2500 0.2500 0.6555
O ×2 at 0.2500 0.7500 0.0000
Volume 60.9 Å³ per formula unit, formation energy -933 kJ/mol

### LaClO
Space group P4/nmm (No. 129), 6 atoms in the conventional cell, origin choice 2
Cell: a = 4.094 Å, c = 6.853 Å
La ×2 at 0.2500 0.2500 0.8234
Cl ×2 at 0.7500 0.7500 0.6295
O ×2 at 0.2500 0.7500 0.0000
Volume 57.4 Å³ per formula unit, formation energy -1020 kJ/mol

### Mg2Sn
Space group C2/m (No. 12), 12 atoms in the conventional cell
Cell: a = 11.671 Å, b = 3.299 Å, c = 7.909 Å, β = 113.32 °
Mg ×4 at 0.1338 0.0000 0.0273
Mg ×4 at 0.0655 0.5000 0.3288
Sn ×4 at 0.3295 0.5000 0.3200
Volume 69.9 Å³ per formula unit, formation energy -30 kJ/mol


Relaxed crystal structures (±0.07 eV per atom)

SrZnCrP2O8
Space group P-1 (No. 2), 26 atoms in the conventional cell
Cell: a = 5.551 Å, b = 6.693 Å, c = 9.231 Å, α = 109.42 °, β = 102.51 °, γ = 98.68 °
Sr ×2; neighbours 9 O at 2.50–3.39 Å
Zn ×2; neighbours 4 O at 1.95–2.12 Å
Cr ×2; neighbours 6 O at 2.00–2.46 Å
P ×2; neighbours 4 O at 1.52–1.57 Å
P ×2; neighbours 4 O at 1.50–1.57 Å
O ×2; neighbours 1 P at 1.52 Å, 2 Sr at 2.51–2.57 Å
O ×2; neighbours 1 P at 1.54 Å, 1 Zn at 1.95 Å, 1 Sr at 2.73 Å
O ×2; neighbours 1 P at 1.52 Å, 1 Cr at 2.04 Å, 1 Sr at 2.55 Å
O ×2; neighbours 1 P at 1.57 Å, 1 Cr at 2.07 Å, 1 Zn at 2.12 Å, 1 Sr at 2.81 Å
O ×2; neighbours 1 P at 1.55 Å, 1 Zn at 1.99 Å, 1 Cr at 2.46 Å
O ×2; neighbours 1 P at 1.50 Å, 3 Sr at 2.50–3.39 Å
O ×2; neighbours 1 P at 1.57 Å, 1 Zn at 2.00 Å, 1 Cr at 2.00 Å
O ×2; neighbours 1 P at 1.54 Å, 2 Cr at 2.04–2.33 Å, 1 Sr at 2.79 Å
Volume 153.2 Å³ per formula unit, formation energy −34.41 eV per formula unit

PaZrTc2
Space group Fm-3m (No. 225), 16 atoms in the conventional cell
Cell: a = 6.694 Å
Zr ×4; neighbours 8 Tc at 2.90 Å, 6 Pa at 3.35 Å
Pa ×4; neighbours 8 Tc at 2.90 Å, 6 Zr at 3.35 Å, 12 Pa at 4.73 Å
Tc ×8; neighbours 4 Zr at 2.90 Å, 4 Pa at 2.90 Å, 6 Tc at 3.35 Å
Volume 75.0 Å³ per formula unit, formation energy −1.42 eV per formula unit
Same arrangement of atoms: YbRh2In, NdAg2Al, YPd2Cd, HoErRu2

Mg2CrSbO6
Space group P2_1/m (No. 11), 20 atoms in the conventional cell
Cell: a = 5.078 Å, b = 7.479 Å, c = 5.277 Å, β = 90.33 °
Mg ×2; neighbours 6 O at 2.04–2.40 Å
Mg ×2; neighbours 6 O at 1.99–2.57 Å
Cr ×2; neighbours 6 O at 1.99–2.00 Å
Sb ×2; neighbours 6 O at 1.94–2.03 Å
O ×4; neighbours 1 Sb at 1.94 Å, 1 Cr at 1.99 Å, 2 Mg at 2.08–2.57 Å
O ×4; neighbours 1 Sb at 1.94 Å, 1 Cr at 1.99 Å, 2 Mg at 2.03–2.40 Å
O ×2; neighbours 2 Sb at 2.03 Å, 2 Mg at 2.07–2.18 Å
O ×2; neighbours 2 Mg at 1.99–2.04 Å, 2 Cr at 2.00 Å
Volume 100.2 Å³ per formula unit, formation energy −23.91 eV per formula unit

YbAu2Pb
Space group Fm-3m (No. 225), 16 atoms in the conventional cell
Cell: a = 7.008 Å
Yb ×4; neighbours 8 Au at 3.03 Å, 6 Pb at 3.50 Å
Pb ×4; neighbours 8 Au at 3.03 Å, 6 Yb at 3.50 Å
Au ×8; neighbours 4 Pb at 3.03 Å, 4 Yb at 3.03 Å
Volume 86.0 Å³ per formula unit, formation energy −1.93 eV per formula unit
Same arrangement of atoms: Li2SrSn, Li2HgIn, HoAgHg2, DyErCu2


Relaxed crystal structures (±0.7 kcal/mol per atom)

### ZnCrSi2O6
Space group Pbca (No. 61), 80 atoms in the conventional cell
Cell: a = 5.259 Å, b = 18.351 Å, c = 8.954 Å
Zn ×8 at 0.6127 0.1251 0.1517
Cr ×8 at 0.3784 0.6245 0.9817
Si ×8 at 0.5738 0.7269 0.6640
Si ×8 at 0.7233 0.0232 0.8384
O ×8 at 0.9313 0.1898 0.5028
O ×8 at 0.2974 0.4350 0.0108
O ×8 at 0.7227 0.5651 0.3437
O ×8 at 0.9384 0.4510 0.2152
O ×8 at 0.9345 0.3139 0.6704
O ×8 at 0.1490 0.1942 0.7749
Volume 108.0 Å³ per formula unit, formation energy −607 kcal/mol

---

### Pb2O3
Space group Cmcm (No. 63), 20 atoms in the conventional cell
Cell: a = 3.316 Å, b = 11.036 Å, c = 8.142 Å
Pb ×4 at 0.5000 0.0000 0.0000
Pb ×4 at 0.0000 0.7736 0.2500
O ×4 at 0.5000 0.9256 0.2500
O ×8 at 0.5000 0.6262 0.0341
Volume 74.5 Å³ per formula unit, formation energy −117 kcal/mol

---

### Li2Fe2Si3O9
Space group Pnma (No. 62), 64 atoms in the conventional cell
Cell: a = 12.043 Å, b = 9.511 Å, c = 6.193 Å
Li ×8 at 0.4168 0.0573 0.1507
Fe ×8 at 0.3356 0.0043 0.7066
Si ×4 at 0.4618 0.2500 0.5298
Si ×4 at 0.4191 0.7500 0.0401
Si ×4 at 0.2844 0.7500 0.4403
O ×4 at 0.4732 0.2500 0.7950
O ×8 at 0.4275 0.6028 0.9173
O ×8 at 0.4012 0.1074 0.4573
O ×4 at 0.4075 0.7500 0.5459
O ×8 at 0.2758 0.3959 0.0043
O ×4 at 0.3024 0.7500 0.1791
Volume 177.3 Å³ per formula unit, formation energy −942 kcal/mol

---

### Rb3FeS3
Space group Cmce (No. 64), 56 atoms in the conventional cell
Cell: a = 18.854 Å, b = 6.895 Å, c = 12.903 Å
Rb ×8 at 0.0000 0.8629 0.6762
Rb ×16 at 0.8225 0.6519 0.8721
Fe ×8 at 0.9198 0.0000 0.0000
S ×16 at 0.6480 0.6517 0.8815
S ×8 at 0.5000 0.2877 0.9261
Volume 209.7 Å³ per formula unit, formation energy −186 kcal/mol


Mg14CrZn polymorphs (±2 kcal/mol)

1) Amm2, 343.1 Å³ per formula unit, energy above the lowest 0.3 kcal/mol
   Mg: 8 to 12 Mg at 3.04–3.22 Å, 0 to 2 Cr at 2.99–3.18 Å, 0 to 2 Zn at 2.99–3.16 Å
   Zn: 10 Mg at 2.99–3.16 Å, 2 Cr at 3.13 Å
   Cr: 10 Mg at 2.99–3.18 Å, 2 Zn at 3.13 Å
2) P-6m2, 342.9 Å³ per formula unit, energy above the lowest 0.0 kcal/mol
   Mg: 10 to 12 Mg at 3.06–3.22 Å, 0 to 2 Zn at 3.07–3.14 Å, 0 to 2 Cr at 3.08–3.14 Å
   Zn: 12 Mg at 3.07–3.14 Å
   Cr: 12 Mg at 3.08–3.14 Å